## Crystal structures (computed, from a machine-learned potential, ±0.05 eV per atom)

Na2CuFeC6N6
Space group P-1 (No. 2), 16 atoms in the conventional cell
Cell: a = 6.721 Å, b = 7.037 Å, c = 7.198 Å, α = 118.62 °, β = 90.90 °, γ = 115.99 °
Na ×2 at 0.2496 0.3298 0.5782; neighbours 5 N at 2.42–2.97 Å
Fe ×1 at 0.0000 0.0000 0.0000; neighbours 6 C at 1.88–1.90 Å
Cu ×1 at 0.5000 0.0000 0.5000; neighbours 6 N at 1.96–2.48 Å
C ×2 at 0.8128 0.0697 0.8718; neighbours 1 N at 1.17 Å, 1 Fe at 1.90 Å
C ×2 at 0.1648 0.0106 0.7928; neighbours 1 N at 1.17 Å, 1 Fe at 1.88 Å
C ×2 at 0.2117 0.3450 0.2120; neighbours 1 N at 1.17 Å, 1 Fe at 1.90 Å
N ×2 at 0.3474 0.5494 0.3578; neighbours 1 C at 1.17 Å, 2 Na at 2.42–2.61 Å, 1 Cu at 2.48 Å
N ×2 at 0.2529 0.0120 0.6538; neighbours 1 C at 1.17 Å, 1 Cu at 2.02 Å, 2 Na at 2.55–2.97 Å
N ×2 at 0.3020 0.9141 0.2367; neighbours 1 C at 1.17 Å, 1 Cu at 1.96 Å, 1 Na at 2.96 Å
Volume 257.4 Å³ per formula unit, formation energy 0.91 eV per formula unit

Li5MnO4
Space group Aea2 (No. 41), 40 atoms in the conventional cell
Cell: a = 4.528 Å, b = 8.949 Å, c = 9.419 Å
Li ×8 at 0.5269 0.7907 0.7466; neighbours 4 O at 1.93–2.01 Å
Li ×8 at 0.4282 0.2222 0.4984; neighbours 4 O at 1.89–2.01 Å
Li ×4 at 0.5000 0.0000 0.9804; neighbours 4 O at 1.97–2.05 Å
Mn ×4 at 0.0000 0.0000 0.7539; neighbours 4 O at 1.87–1.90 Å
O ×8 at 0.7133 0.1345 0.3712; neighbours 1 Mn at 1.90 Å, 5 Li at 1.93–2.05 Å
O ×8 at 0.1447 0.1415 0.6245; neighbours 1 Mn at 1.87 Å, 5 Li at 1.89–1.98 Å
Volume 95.4 Å³ per formula unit, formation energy -20.65 eV per formula unit

MgNi2Nb4O12
Space group P2/m (No. 10), 19 atoms in the conventional cell
Cell: a = 4.776 Å, b = 8.864 Å, c = 4.901 Å, β = 90.03 °
Mg ×1 at 0.5000 0.5000 0.0000; neighbours 6 O at 1.91–2.08 Å
Nb ×2 at 0.0000 0.8499 0.0000; neighbours 6 O at 1.99–2.21 Å, 1 Nb at 2.66 Å
Nb ×2 at 0.5000 0.6825 0.5000; neighbours 6 O at 1.91–2.07 Å
Ni ×1 at 0.0000 0.5000 0.0000; neighbours 6 O at 2.04–2.15 Å
Ni ×1 at 0.5000 0.0000 0.5000; neighbours 6 O at 1.95–2.10 Å
O ×4 at 0.2439 0.6623 0.1770; neighbours 2 Nb at 2.01–2.21 Å, 1 Ni at 2.04 Å, 1 Mg at 2.08 Å
O ×2 at 0.2313 0.0000 0.1992; neighbours 1 Ni at 1.95 Å, 2 Nb at 1.99 Å
O ×4 at 0.2702 0.8261 0.6865; neighbours 2 Nb at 1.91–2.02 Å, 1 Ni at 2.10 Å
O ×2 at 0.2915 0.5000 0.6664; neighbours 1 Mg at 1.91 Å, 2 Nb at 2.07 Å, 1 Ni at 2.15 Å
Volume 207.5 Å³ per formula unit, formation energy -46.14 eV per formula unit

Zr6NiTe2
Space group P-62m (No. 189), 9 atoms in the conventional cell
Cell: a = 7.662 Å, c = 3.680 Å
Zr ×3 at 0.2406 0.2406 0.5000; neighbours 2 Ni at 2.61 Å, 2 Te at 2.97 Å, 10 Zr at 3.19–3.68 Å
Zr ×3 at 0.5931 0.5931 0.0000; neighbours 4 Te at 2.96 Å, 1 Ni at 3.12 Å, 12 Zr at 3.27–4.03 Å
Ni ×1 at 0.0000 0.0000 0.0000; neighbours 9 Zr at 2.61–3.12 Å
Te ×2 at 0.6667 0.3333 0.5000; neighbours 9 Zr at 2.96 Å
Volume 187.1 Å³ per formula unit, formation energy -6.24 eV per formula unit

K3AlH6
Space group I4/mmm (No. 139), 20 atoms in the conventional cell
Cell: a = 5.762 Å, c = 9.066 Å
K ×4 at 0.0000 0.5000 0.7500; neighbours 8 H at 2.55–2.90 Å
K ×2 at 0.0000 0.0000 0.5000; neighbours 10 H at 2.62–3.11 Å
Al ×2 at 0.0000 0.0000 0.0000; neighbours 6 H at 1.71–1.92 Å
H ×8 at 0.7040 0.0000 0.0000; neighbours 1 Al at 1.71 Å, 4 K at 2.55–3.11 Å
H ×4 at 0.5000 0.5000 0.7112; neighbours 1 Al at 1.92 Å, 5 K at 2.62–2.90 Å
Volume 150.5 Å³ per formula unit, formation energy -2.25 eV per formula unit

AlP2O11
Space group P1 (No. 1), 28 atoms in the conventional cell
Cell: a = 7.198 Å, b = 7.198 Å, c = 7.221 Å, α = 80.12 °, β = 80.11 °, γ = 80.67 °
Al ×1 at 0.8633 0.8606 0.8586; neighbours 6 O at 1.81–2.02 Å
Al ×1 at 0.1447 0.1429 0.1433; neighbours 6 O at 1.80–2.03 Å
P ×1 at 0.9688 0.7618 0.2570; neighbours 4 O at 1.47–1.78 Å
P ×1 at 0.2599 0.9749 0.7608; neighbours 4 O at 1.47–1.77 Å
P ×1 at 0.7651 0.2562 0.9688; neighbours 4 O at 1.47–1.77 Å
P ×1 at 0.4711 0.4740 0.4830; neighbours 4 O at 1.51–1.54 Å
O ×1 at 0.8288 0.8253 0.1170; neighbours 1 P at 1.51 Å, 1 Al at 1.82 Å
O ×1 at 0.1219 0.8306 0.8224; neighbours 1 P at 1.51 Å, 1 Al at 1.82 Å
O ×1 at 0.8294 0.1187 0.8265; neighbours 1 P at 1.51 Å, 1 Al at 1.81 Å
O ×1 at 0.1032 0.9047 0.2462; neighbours 1 P at 1.51 Å, 1 Al at 1.80 Å
O ×1 at 0.2518 0.1026 0.9075; neighbours 1 P at 1.51 Å, 1 Al at 1.80 Å
O ×1 at 0.9086 0.2469 0.1005; neighbours 1 P at 1.51 Å, 1 Al at 1.80 Å
O ×1 at 0.0425 0.5581 0.2895; neighbours 1 P at 1.47 Å
O ×1 at 0.2882 0.0585 0.5592; neighbours 1 P at 1.47 Å
O ×1 at 0.5619 0.2847 0.0460; neighbours 1 P at 1.47 Å
O ×1 at 0.8291 0.7753 0.4834; neighbours 1 O at 1.31 Å, 1 P at 1.78 Å
O ×1 at 0.4873 0.8371 0.7662; neighbours 1 O at 1.31 Å, 1 P at 1.77 Å
O ×1 at 0.7763 0.4837 0.8294; neighbours 1 O at 1.31 Å, 1 P at 1.77 Å
O ×1 at 0.3691 0.3816 0.3594; neighbours 1 P at 1.54 Å
O ×1 at 0.3395 0.5001 0.6668; neighbours 1 P at 1.51 Å
O ×1 at 0.6515 0.3409 0.5171; neighbours 1 P at 1.51 Å
O ×1 at 0.5111 0.6648 0.3701; neighbours 1 P at 1.52 Å
O ×1 at 0.5774 0.8724 0.8974; neighbours 1 O at 1.31 Å, 1 Al at 2.02 Å
O ×1 at 0.9020 0.5759 0.8738; neighbours 1 O at 1.31 Å, 1 Al at 2.01 Å
O ×1 at 0.8784 0.8989 0.5740; neighbours 1 O at 1.31 Å, 1 Al at 2.01 Å
O ×1 at 0.0504 0.2193 0.4042; neighbours 1 Al at 2.03 Å
O ×1 at 0.4041 0.0530 0.2244; neighbours 1 Al at 2.03 Å
O ×1 at 0.2233 0.4052 0.0561; neighbours 1 Al at 2.02 Å
Volume 179.9 Å³ per formula unit, formation energy -16.49 eV per formula unit

MgY2
Space group Cmcm (No. 63), 12 atoms in the conventional cell
Cell: a = 3.704 Å, b = 17.396 Å, c = 5.555 Å
Y ×4 at 0.0000 0.8842 0.2500; neighbours 4 Mg at 3.35 Å, 8 Y at 3.48–3.70 Å
Y ×4 at 0.0000 0.5601 0.2500; neighbours 2 Mg at 3.39 Å, 10 Y at 3.48–3.70 Å
Mg ×4 at 0.5000 0.7233 0.2500; neighbours 6 Y at 3.35–3.39 Å, 4 Mg at 3.47 Å
Volume 89.5 Å³ per formula unit, formation energy -0.03 eV per formula unit

TiFe
Space group Pm-3m (No. 221), 2 atoms in the conventional cell
Cell: a = 2.963 Å
Ti ×1 at 0.5000 0.5000 0.5000; neighbours 8 Fe at 2.57 Å, 6 Ti at 2.96 Å
Fe ×1 at 0.0000 0.0000 0.0000; neighbours 8 Ti at 2.57 Å, 6 Fe at 2.96 Å
Volume 26.0 Å³ per formula unit, formation energy -0.67 eV per formula unit